Crystal structure (computed, from a machine-learned potential, ±0.7 kcal/mol per atom)

Li2MnSi2O6
Space group P2_1 (No. 4), 66 atoms in the conventional cell
Cell: a = 7.086 Å, b = 9.866 Å, c = 10.088 Å, β = 91.32 °
Li ×2 at 0.0457 0.5034 0.7089; neighbours 4 O at 1.94–2.25 Å
Li ×2 at 0.8152 0.3301 0.7501; neighbours 5 O at 1.87–2.32 Å
Li ×2 at 0.2702 0.4784 0.4486; neighbours 3 O at 1.91–2.00 Å
Li ×2 at 0.7367 0.4622 0.5078; neighbours 5 O at 1.96–2.38 Å
Li ×2 at 0.8060 0.0574 0.0573; neighbours 4 O at 1.98–2.03 Å
Li ×2 at 0.2203 0.9907 0.9973; neighbours 3 O at 1.89–1.97 Å
Mn ×2 at 0.5170 0.0119 0.7832; neighbours 5 O at 2.08–2.29 Å
Mn ×2 at 0.2582 0.7534 0.7427; neighbours 6 O at 2.06–2.36 Å
Mn ×2 at 0.7921 0.7378 0.7630; neighbours 5 O at 2.05–2.27 Å
Si ×2 at 0.5086 0.4630 0.7675; neighbours 4 O at 1.59–1.67 Å
Si ×2 at 0.0088 0.0396 0.7485; neighbours 4 O at 1.61–1.64 Å
Si ×2 at 0.4866 0.2385 0.5445; neighbours 4 O at 1.58–1.65 Å
Si ×2 at 0.0470 0.2383 0.5177; neighbours 4 O at 1.59–1.65 Å
Si ×2 at 0.5164 0.7620 0.0096; neighbours 4 O at 1.59–1.65 Å
Si ×2 at 0.9601 0.7696 0.0464; neighbours 4 O at 1.59–1.65 Å
O ×2 at 0.2010 0.9708 0.8033; neighbours 1 Si at 1.61 Å, 1 Li at 1.97 Å, 2 Mn at 2.27–2.29 Å
O ×2 at 0.3074 0.5344 0.7616; neighbours 1 Si at 1.59 Å, 2 Li at 1.94–2.03 Å, 1 Mn at 2.20 Å
O ×2 at 0.8181 0.9496 0.7375; neighbours 1 Si at 1.62 Å, 1 Li at 1.99 Å, 2 Mn at 2.11–2.28 Å
O ×2 at 0.6908 0.5468 0.7254; neighbours 1 Si at 1.60 Å, 1 Mn at 2.05 Å, 2 Li at 2.32–2.38 Å
O ×2 at 0.0449 0.0925 0.5967; neighbours 2 Si at 1.64 Å, 1 Li at 2.29 Å
O ×2 at 0.5272 0.3200 0.6844; neighbours 2 Si at 1.64 Å, 1 Li at 2.13 Å
O ×2 at 0.3857 0.8002 0.5672; neighbours 1 Si at 1.58 Å, 1 Li at 1.96 Å, 1 Mn at 2.06 Å
O ×2 at 0.0182 0.6986 0.6309; neighbours 1 Si at 1.61 Å, 1 Li at 2.09 Å, 2 Mn at 2.09–2.14 Å
O ×2 at 0.9489 0.3583 0.5948; neighbours 1 Si at 1.59 Å, 3 Li at 1.87–2.01 Å
O ×2 at 0.5049 0.0802 0.5811; neighbours 1 Si at 1.61 Å, 2 Li at 1.91–2.24 Å, 1 Mn at 2.15 Å
O ×2 at 0.2698 0.2831 0.5009; neighbours 2 Si at 1.65 Å, 1 Li at 2.00 Å
O ×2 at 0.0491 0.6732 0.1656; neighbours 2 Si at 1.64 Å, 1 Li at 2.00 Å
O ×2 at 0.4390 0.9004 0.0821; neighbours 2 Si at 1.65–1.67 Å, 1 Li at 1.97 Å
O ×2 at 0.4849 0.3000 0.1470; neighbours 1 Si at 1.62 Å, 3 Mn at 2.16–2.27 Å
O ×2 at 0.9708 0.2171 0.0951; neighbours 1 Si at 1.61 Å, 1 Li at 1.99 Å, 2 Mn at 2.19–2.36 Å
O ×2 at 0.0112 0.9210 0.0881; neighbours 1 Si at 1.59 Å, 4 Li at 1.89–2.25 Å
O ×2 at 0.4061 0.6294 0.0531; neighbours 1 Si at 1.59 Å, 1 Li at 1.98 Å, 1 Mn at 2.08 Å
O ×2 at 0.7356 0.7360 0.0529; neighbours 2 Si at 1.62 Å
Volume 117.5 Å³ per formula unit, formation energy -704 kcal/mol